## Crystal structures (computed, from a machine-learned potential, ±5 kJ/mol per atom)

### LaCo
Space group Pm-3m (No. 221), 2 atoms in the conventional cell
Cell: a = 3.547 Å
La ×1 at 0.5000 0.5000 0.5000
Co ×1 at 0.0000 0.0000 0.0000
Volume 44.6 Å³ per formula unit, formation energy 10 kJ/mol
Same arrangement of atoms: CsAu

### Sr2CaI6
Space group P2_1/c (No. 14), 36 atoms in the conventional cell
Cell: a = 10.538 Å, b = 9.007 Å, c = 17.658 Å, β = 125.53 °
Sr ×4 at 0.0388 0.2826 0.4146
Sr ×4 at 0.3728 0.1169 0.7645
Ca ×4 at 0.7210 0.3267 0.0798
I ×4 at 0.6371 0.6594 0.0881
I ×4 at 0.3604 0.7350 0.7757
I ×4 at 0.1162 0.3658 0.6191
I ×4 at 0.6667 0.0333 0.9779
I ×4 at 0.2183 0.9742 0.5554
I ×4 at 0.9566 0.9750 0.2607
Volume 341.0 Å³ per formula unit, formation energy -1623 kJ/mol

---

## Crystal structures (±0.07 eV/atom)

U3CoRh2Al3
Space group P-6 (No. 174), 9 atoms in the conventional cell
Cell: a = 6.783 Å, c = 4.056 Å
U ×3 at 0.0104 0.5778 0.0000; neighbours 2 Co at 2.82 Å, 4 Rh at 2.90–3.88 Å, 6 Al at 3.05–3.27 Å, 6 U at 3.40–4.06 Å
Al ×3 at 0.0026 0.2378 0.5000; neighbours 3 Rh at 2.59–2.66 Å, 1 Co at 2.64 Å, 2 Al at 2.78 Å, 6 U at 3.05–3.27 Å
Co ×1 at 0.3333 0.6667 0.5000; neighbours 3 Al at 2.64 Å, 6 U at 2.82 Å
Rh ×1 at 0.6667 0.3333 0.5000; neighbours 3 Al at 2.66 Å, 6 U at 2.90 Å
Rh ×1 at 0.0000 0.0000 0.0000; neighbours 6 Al at 2.59 Å, 6 U at 2.90–3.88 Å
Volume 161.6 Å³ per formula unit, formation energy -0.572 eV/atom

---

Li2BaMgP2O8
Space group P-3 (No. 147), 14 atoms in the conventional cell
Cell: a = 5.013 Å, c = 7.036 Å
Ba ×1 at 0.0000 0.0000 0.0000; neighbours 12 O at 2.80–2.90 Å
Li ×2 at 0.6667 0.3333 0.7386; neighbours 4 O at 1.96–2.07 Å
Mg ×1 at 0.0000 0.0000 0.5000; neighbours 6 O at 2.09 Å
P ×2 at 0.6667 0.3333 0.2502; neighbours 4 O at 1.53 Å
O ×2 at 0.6667 0.3333 0.0322; neighbours 1 P at 1.53 Å, 1 Li at 2.07 Å, 3 Ba at 2.90 Å
O ×6 at 0.3593 0.2981 0.3201; neighbours 1 P at 1.54 Å, 1 Li at 1.96 Å, 1 Mg at 2.09 Å, 1 Ba at 2.80 Å
Volume 153.1 Å³ per formula unit, formation energy -2.989 eV/atom

---

MgPr2Mn2Ge2O10
Space group P-1 (No. 2), 17 atoms in the conventional cell
Cell: a = 5.696 Å, b = 5.959 Å, c = 7.335 Å, α = 108.13 °, β = 97.60 °, γ = 106.96 °
Pr ×2 at 0.3541 0.2043 0.7355; neighbours 8 O at 2.11–3.20 Å
Mg ×1 at 0.0000 0.0000 0.0000; neighbours 6 O at 2.11–2.15 Å, 2 Ge at 2.38 Å
Mn ×1 at 0.0000 0.5000 0.0000; neighbours 6 O at 2.05–2.36 Å
Mn ×1 at 0.0000 0.5000 0.5000; neighbours 6 O at 2.07–2.30 Å
Ge ×2 at 0.6445 0.7962 0.7224; neighbours 4 O at 1.72–1.79 Å, 1 Mg at 2.38 Å
O ×2 at 0.8729 0.5705 0.2529; neighbours 2 Mn at 2.05–2.07 Å, 1 Pr at 2.11 Å
O ×2 at 0.2980 0.8957 0.1073; neighbours 1 Ge at 1.78 Å, 1 Mg at 2.11 Å, 1 Mn at 2.28 Å, 1 Pr at 2.47 Å
O ×2 at 0.0419 0.1401 0.3144; neighbours 1 Ge at 1.79 Å, 1 Mg at 2.15 Å, 1 Mn at 2.25 Å, 2 Pr at 2.46–3.20 Å
O ×2 at 0.5877 0.2781 0.4842; neighbours 1 Ge at 1.72 Å, 1 Mn at 2.30 Å, 2 Pr at 2.48–2.96 Å
O ×2 at 0.3118 0.3453 0.0987; neighbours 1 Ge at 1.79 Å, 1 Mg at 2.12 Å, 1 Mn at 2.36 Å, 2 Pr at 2.58 Å
Volume 219.4 Å³ per formula unit, formation energy -2.488 eV/atom